# Relaxed crystal structures (computed, ±5 kJ/mol per atom)

Na10EuSn12
Space group I-43m (No. 217), 46 atoms in the conventional cell
Cell: a = 11.144 Å
Na ×8 at 0.3062 0.3062 0.3062; neighbours 9 Sn at 3.40–3.51 Å, 1 Eu at 3.74 Å, 6 Na at 4.09 Å
Na ×12 at 0.2500 0.5000 0.0000; neighbours 4 Sn at 3.19 Å, 8 Na at 3.94–4.09 Å
Eu ×2 at 0.5000 0.5000 0.5000; neighbours 12 Sn at 3.43 Å, 4 Na at 3.74 Å
Sn ×24 at 0.7795 0.4086 0.4086; neighbours 3 Sn at 2.88–2.96 Å, 5 Na at 3.19–3.51 Å, 1 Eu at 3.43 Å
Volume 692.0 Å³ per formula unit, formation energy -683 kJ/mol

---

NaEu2Sn
Space group Fm-3m (No. 225), 16 atoms in the conventional cell
Cell: a = 8.026 Å
Na ×4 at 0.5000 0.5000 0.0000; neighbours 8 Eu at 3.48 Å
Eu ×8 at 0.2500 0.7500 0.2500; neighbours 4 Sn at 3.48 Å, 4 Na at 3.48 Å, 6 Eu at 4.01 Å
Sn ×4 at 0.0000 0.0000 0.5000; neighbours 8 Eu at 3.48 Å
Volume 129.3 Å³ per formula unit, formation energy -186 kJ/mol

---

NaEuTl2
Space group Fm-3m (No. 225), 16 atoms in the conventional cell
Cell: a = 7.677 Å
Na ×4 at 0.5000 0.5000 0.0000; neighbours 8 Tl at 3.32 Å, 6 Eu at 3.84 Å
Eu ×4 at 0.5000 0.5000 0.5000; neighbours 8 Tl at 3.32 Å, 6 Na at 3.84 Å
Tl ×8 at 0.2500 0.7500 0.7500; neighbours 4 Na at 3.32 Å, 4 Eu at 3.32 Å
Volume 113.1 Å³ per formula unit, formation energy -137 kJ/mol

---

EuNb3
Space group Cmcm (No. 63), 16 atoms in the conventional cell
Cell: a = 7.449 Å, b = 9.591 Å, c = 4.613 Å
Eu ×4 at 0.5000 0.1073 0.7500; neighbours 12 Nb at 2.95–3.73 Å, 4 Eu at 3.09–4.61 Å
Nb ×8 at 0.2027 0.1290 0.2500; neighbours 9 Nb at 2.76–3.38 Å, 4 Eu at 2.95–3.20 Å
Nb ×4 at 0.5000 0.3715 0.2500; neighbours 10 Nb at 2.76–3.38 Å, 4 Eu at 3.43–3.73 Å
Volume 82.4 Å³ per formula unit, formation energy 198 kJ/mol

---

NdEu2NbO6
Space group Fm-3m (No. 225), 40 atoms in the conventional cell
Cell: a = 8.451 Å
Nd ×4 at 0.5000 0.5000 0.5000; neighbours 6 O at 2.26 Å
Eu ×8 at 0.7500 0.2500 0.7500; neighbours 12 O at 2.99 Å
Nb ×4 at 0.5000 0.5000 0.0000; neighbours 6 O at 1.97 Å
O ×24 at 0.2330 0.0000 0.0000; neighbours 1 Nb at 1.97 Å, 1 Nd at 2.26 Å, 4 Eu at 2.99 Å
Volume 150.9 Å³ per formula unit, formation energy -3107 kJ/mol

---

NdEu2NbO6
Space group Pn-3 (No. 201), 40 atoms in the conventional cell, origin choice 2
Cell: a = 8.369 Å
Nd ×4 at 0.0000 0.0000 0.0000; neighbours 6 O at 2.30 Å
Eu ×2 at 0.2500 0.2500 0.2500; neighbours 12 O at 2.95 Å
Eu ×6 at 0.7500 0.7500 0.2500; neighbours 8 O at 2.49–3.05 Å
Nb ×4 at 0.5000 0.5000 0.5000; neighbours 6 O at 1.99 Å
O ×24 at 0.9644 0.0437 0.2691; neighbours 1 Nb at 1.99 Å, 1 Nd at 2.30 Å, 3 Eu at 2.49–3.05 Å
Volume 146.5 Å³ per formula unit, formation energy -3184 kJ/mol